Lowest-energy products of mixtures of solids, 0 K (computed, from a machine-learned potential)

TmCl3 + Sn: no products of lower energy found
GaN + In: no products of lower energy found
As2O5 + HfO2: no products of lower energy found
OsTe2 + ZrTe2: no products of lower energy found
LuN + Sr3N2: no products of lower energy found
NdBr3 + HfBr4: no products of lower energy found

* * *

TmCl3 + BiCl3: no products of lower energy found

B2O3 + Ga: no products of lower energy found

Bi2Se3 + Tb2Se3: no products of lower energy found

H2O + TiO2: no products of lower energy found

RbF + Pb: no products of lower energy found

3 Ag2S + 2 Pr ⟶ 6 Ag + Pr2S3
Formation energies (kcal/mol): Ag2S -7.12; Pr 0.00; Ag 0.00; Pr2S3 -279.81.
ΔE = 6×(0.00) + 1×(-279.81) − 3×(-7.12) − 2×(0.00) ≈ -258 ± 9 kcal/mol

6 NiS + Ru ⟶ 2 Ni3S2 + RuS2
Formation energies (kcal/mol): NiS -21.95; Ru 0.00; Ni3S2 -53.26; RuS2 -48.42.
ΔE = 2×(-53.26) + 1×(-48.42) − 6×(-21.95) − 1×(0.00) ≈ -23 ± 10 kcal/mol

HfS2 + 5 Pt ⟶ HfPt3 + 2 PtS
Formation energies (kcal/mol): HfS2 -123; Pt 0; HfPt3 -102; PtS -19.
ΔE = 1×(-102) + 2×(-19) − 1×(-123) − 5×(0) = -17 ± 6 kcal/mol

3 SnO2 + 4 Er ⟶ 3 Sn + 2 Er2O3
Formation energies (kcal/mol): SnO2 -138.3; Er 0.0; Sn 0.0; Er2O3 -454.0.
ΔE = 3×(0.0) + 2×(-454.0) − 3×(-138.3) − 4×(0.0) ≈ -493 ± 6 kcal/mol

BBr3 + IrBr3: no products of lower energy found

* * *

TmCl3 + SnCl4: no products of lower energy found

LuCl3 + U: no products of lower energy found

DyF3 + Er -> Dy + ErF3
Formation energies (eV): DyF3 -17.61; Er 0.00; Dy 0.00; ErF3 -17.69.
ΔE = 1×(0.00) + 1×(-17.69) − 1×(-17.61) − 1×(0.00) = -0.08 ± 0.1 eV

2 CoF3 + 4 KF -> K3CoF6 + KCoF4
Formation energies (eV): CoF3 -8.161; KF -5.888; K3CoF6 -26.999; KCoF4 -14.791.
ΔE = 1×(-26.999) + 1×(-14.791) − 2×(-8.161) − 4×(-5.888) ≈ -1.92 ± 0.12 eV

Er2S3 + Pm2S3: no products of lower energy found

BF3 + Re: no products of lower energy found

Pr2O3 + Eu2O3: no products of lower energy found

CdF2 + PrF3: no products of lower energy found

SbCl3 + Ag: no products of lower energy found

La2O3 + Fe: no products of lower energy found

* * *

Bond lengths by coordination number

bond	neighbours	average length, median (Å)	average length, middle 80% (Å)	crystals	example
Tm–Cl	6	2.58	2.57–2.61	30	Rb2TmCl5
Tm–Cl	7	2.70	2.68–2.83	5	CsTm2Cl7